Relaxed crystal structures (computed, machine-learned potential, ±1.2 kcal/mol per atom)

Tb11Sn10
Space group I4/mmm (No. 139), 84 atoms in the conventional cell
Cell: a = 11.563 Å, c = 16.862 Å
Tb ×16 at 0.2511 0.0000 0.8122; neighbours 7 Sn at 3.06–3.43 Å, 10 Tb at 3.65–4.58 Å
Tb ×8 at 0.1779 0.1779 0.0000; neighbours 7 Sn at 2.92–3.51 Å, 10 Tb at 3.87–4.11 Å
Tb ×4 at 0.0000 0.0000 0.6676; neighbours 9 Sn at 3.39–3.73 Å, 8 Tb at 3.79–3.97 Å
Tb ×16 at 0.3296 0.0000 0.6023; neighbours 7 Sn at 3.05–3.26 Å, 8 Tb at 3.45–4.11 Å
Sn ×8 at 0.5000 0.8576 0.5000; neighbours 8 Tb at 2.92–3.40 Å, 1 Sn at 3.29 Å
Sn ×4 at 0.0000 0.0000 0.8886; neighbours 9 Tb at 3.18–3.73 Å
Sn ×8 at 0.3718 0.3718 0.0000; neighbours 4 Sn at 2.96–3.23 Å, 7 Tb at 3.17–3.52 Å
Sn ×4 at 0.5000 0.0000 0.7500; neighbours 8 Tb at 3.06–3.18 Å
Sn ×16 at 0.2068 0.2068 0.6758; neighbours 2 Sn at 2.87–3.23 Å, 8 Tb at 3.05–3.51 Å
Volume 563.7 Å³ per formula unit, formation energy −432 kcal/mol
Same arrangement of atoms: Er11Sn10, Tm11Sn10, Dy11Sn10, Ho11Sn10

---

TbSn3
Space group Amm2 (No. 38), 16 atoms in the conventional cell
Cell: a = 4.386 Å, b = 4.373 Å, c = 21.683 Å
Tb ×2 at 0.5000 0.0000 0.5184; neighbours 12 Sn at 3.10–3.42 Å, 4 Tb at 4.37 Å
Tb ×2 at 0.0000 0.0000 0.7895; neighbours 9 Sn at 3.14–3.28 Å, 4 Tb at 4.37 Å
Sn ×2 at 0.5000 0.0000 0.9015; neighbours 6 Sn at 3.10–3.45 Å, 4 Tb at 3.27–3.35 Å
Sn ×2 at 0.5000 0.5000 0.7667; neighbours 1 Sn at 2.91 Å, 4 Tb at 3.14 Å
Sn ×2 at 0.5000 0.5000 0.6324; neighbours 7 Sn at 2.91–3.21 Å, 2 Tb at 3.30 Å
Sn ×2 at 0.0000 0.5000 0.5241; neighbours 4 Tb at 3.10 Å, 8 Sn at 3.21–3.45 Å
Sn ×2 at 0.0000 0.0000 0.6394; neighbours 6 Sn at 3.10–3.32 Å, 3 Tb at 3.25–3.42 Å
Sn ×2 at 0.0000 0.5000 0.9022; neighbours 6 Sn at 3.10–3.43 Å, 4 Tb at 3.28–3.34 Å
Volume 104.0 Å³ per formula unit, formation energy −42 kcal/mol

---

TbSn2
Space group Cmcm (No. 63), 12 atoms in the conventional cell
Cell: a = 4.392 Å, b = 16.168 Å, c = 4.288 Å
Tb ×4 at 0.5000 0.0986 0.2500; neighbours 10 Sn at 3.12–3.41 Å, 6 Tb at 3.84–4.39 Å
Sn ×4 at 0.5000 0.4370 0.2500; neighbours 2 Sn at 2.96 Å, 6 Tb at 3.12–3.41 Å
Sn ×4 at 0.0000 0.2481 0.2500; neighbours 4 Sn at 3.07 Å, 4 Tb at 3.27 Å
Volume 76.1 Å³ per formula unit, formation energy −50 kcal/mol

---

TbZnSn2
Space group P4/nmm (No. 129), 8 atoms in the conventional cell, origin choice 2
Cell: a = 4.305 Å, c = 9.754 Å
Tb ×2 at 0.7500 0.7500 0.2497; neighbours 8 Sn at 3.11–3.25 Å, 4 Zn at 3.25 Å, 4 Tb at 4.30 Å
Zn ×2 at 0.7500 0.2500 0.0000; neighbours 4 Sn at 2.80 Å, 4 Zn at 3.04 Å, 4 Tb at 3.25 Å
Sn ×2 at 0.7500 0.7500 0.8163; neighbours 4 Zn at 2.80 Å, 4 Tb at 3.11 Å
Sn ×2 at 0.7500 0.2500 0.5000; neighbours 4 Sn at 3.04 Å, 4 Tb at 3.25 Å
Volume 90.4 Å³ per formula unit, formation energy −52 kcal/mol
Same arrangement of atoms: HfCuSi2, LaAuSb2, LiLaBi2

---

TiTc2Sn
Space group Fm-3m (No. 225), 16 atoms in the conventional cell
Cell: a = 6.312 Å
Ti ×4 at 0.5000 0.5000 0.0000; neighbours 8 Tc at 2.73 Å, 6 Sn at 3.16 Å
Tc ×8 at 0.7500 0.2500 0.2500; neighbours 4 Sn at 2.73 Å, 4 Ti at 2.73 Å, 6 Tc at 3.16 Å
Sn ×4 at 0.0000 0.0000 0.5000; neighbours 8 Tc at 2.73 Å, 6 Ti at 3.16 Å
Volume 62.9 Å³ per formula unit, formation energy −30 kcal/mol
Same arrangement of atoms: LiCo2Si, HfMoTc2, YHf2Pb, Sc2CoIr

---

SnTe
Space group Fm-3m (No. 225), 8 atoms in the conventional cell
Cell: a = 6.287 Å
Sn ×4 at 0.5000 0.5000 0.5000; neighbours 6 Te at 3.14 Å
Te ×4 at 0.0000 0.0000 0.0000; neighbours 6 Sn at 3.14 Å
Volume 62.1 Å³ per formula unit, formation energy −14 kcal/mol
Same arrangement of atoms: CsCl, MgSb, PdO, PdH

---

SnTe
Space group F-43m (No. 216), 8 atoms in the conventional cell
Cell: a = 7.062 Å
Sn ×4 at 0.7500 0.2500 0.7500; neighbours 4 Te at 3.06 Å
Te ×4 at 0.0000 0.0000 0.0000; neighbours 4 Sn at 3.06 Å
Volume 88.0 Å³ per formula unit, formation energy 6 kcal/mol
Same arrangement of atoms: CoO, AgO, AgSe, VN

---

Sn3Te
Space group Cm (No. 8), 8 atoms in the conventional cell
Cell: a = 6.761 Å, b = 6.010 Å, c = 6.272 Å, β = 117.76 °
Sn ×2 at 0.8770 0.0000 0.4507; neighbours 4 Sn at 3.01–3.08 Å, 2 Te at 3.09–3.18 Å
Sn ×2 at 0.8567 0.5000 0.5448; neighbours 5 Sn at 3.01–3.15 Å, 1 Te at 3.21 Å
Sn ×2 at 0.8932 0.5000 0.0624; neighbours 3 Sn at 3.03–3.15 Å, 3 Te at 3.09–3.23 Å
Te ×2 at 0.8737 0.0000 0.9421; neighbours 6 Sn at 3.09–3.23 Å
Volume 112.8 Å³ per formula unit, formation energy −3 kcal/mol